## Relaxed crystal structure (calculated, machine-learned potential, ±0.7 kcal/mol per atom)

Ag15P4S16Cl3
Space group I-43d (No. 220), 152 atoms in the conventional cell
Cell: a = 14.827 Å
Ag ×48; neighbours 3 S at 2.49–2.57 Å, 1 Cl at 2.61 Å
Ag ×12; neighbours 4 S at 2.58 Å
P ×16; neighbours 4 S at 2.02–2.06 Å
S ×48; neighbours 1 P at 2.06 Å, 3 Ag at 2.49–2.58 Å
S ×16; neighbours 1 P at 2.02 Å, 3 Ag at 2.57 Å
Cl ×12; neighbours 4 Ag at 2.61 Å
Volume 814.9 Å³ per formula unit, formation energy -287 kcal/mol

* * *

### Tl2AgTaS4
Space group P2_1/c (No. 14), 32 atoms in the conventional cell
Cell: a = 7.849 Å, b = 10.459 Å, c = 12.607 Å, β = 127.61 °
Ta ×4 at 0.5716 0.2724 0.9546; neighbours 4 S at 2.27–2.29 Å
Tl ×4 at 0.0967 0.2219 0.9907; neighbours 6 S at 3.12–3.43 Å
Tl ×4 at 0.8381 0.0041 0.2293; neighbours 7 S at 3.03–3.38 Å
Ag ×4 at 0.4070 0.5113 0.7884; neighbours 4 S at 2.55–2.58 Å
S ×4 at 0.6097 0.2398 0.6476; neighbours 1 Ta at 2.27 Å, 1 Ag at 2.55 Å, 2 Tl at 3.03–3.25 Å
S ×4 at 0.6844 0.0768 0.9385; neighbours 1 Ta at 2.29 Å, 1 Ag at 2.58 Å, 4 Tl at 3.17–3.41 Å
S ×4 at 0.7837 0.6912 0.2194; neighbours 1 Ta at 2.29 Å, 1 Ag at 2.56 Å, 4 Tl at 3.19–3.43 Å
S ×4 at 0.7890 0.0731 0.4694; neighbours 1 Ta at 2.27 Å, 1 Ag at 2.57 Å, 3 Tl at 3.12–3.35 Å
Volume 205.0 Å³ per formula unit, formation energy −119 kcal/mol